## Crystal structures of Nb2P4O15 (computed, from a machine-learned potential, ±7 meV/atom)

A) P2_1, 288.3 Å³ per formula unit, energy above the lowest 0 meV/atom
   Nb: 6 O at 1.69–2.30 Å
   P: 4 O at 1.47–1.58 Å
   O: 0 to 1 Nb at 1.69–2.30 Å, 0 to 2 P at 1.47–1.58 Å

B) P-1, 295.1 Å³ per formula unit, energy above the lowest 2 meV/atom
   Nb: 6 O at 1.69–2.27 Å
   P: 4 O at 1.47–1.58 Å
   O: 0 to 2 P at 1.47–1.58 Å, 0 to 1 Nb at 1.69–2.27 Å

---

## Crystal structures of Nb2ReRu

1) P4/mmm, 63.3 Å³ per formula unit, relative energy 0 meV/atom; a = 4.473 Å, c = 3.163 Å
   Nb (0.500, 0.000, 0.000): 4 Ru at 2.74 Å, 4 Re at 2.74 Å, 6 Nb at 3.16 Å
   Re (0.000, 0.000, 0.500): 8 Nb at 2.74 Å, 4 Ru at 3.16 Å, 2 Re at 3.16 Å
   Ru (0.500, 0.500, 0.500): 8 Nb at 2.74 Å, 4 Re at 3.16 Å, 2 Ru at 3.16 Å
2) Fm-3m, 63.3 Å³ per formula unit, relative energy 1 meV/atom; a = 6.327 Å
   Nb (0.250, 0.750, 0.750): 4 Ru at 2.74 Å, 4 Re at 2.74 Å, 6 Nb at 3.16 Å
   Re (0.500, 0.000, 0.000): 8 Nb at 2.74 Å, 6 Ru at 3.16 Å
   Ru (0.500, 0.000, 0.500): 8 Nb at 2.74 Å, 6 Re at 3.16 Å

---

## Crystal structures of Nb2Sb (±0.5 kcal/mol)

a) P1, 58.3 Å³ per formula unit, energy above the lowest 0.0 kcal/mol; a = 3.104 Å, b = 6.866 Å, c = 19.560 Å, α = 99.1 °, β = 90.4 °, γ = 97.6 °
   Nb: 8 to 10 Nb at 2.74–3.65 Å, 3 to 5 Sb at 2.71–3.75 Å
   Sb: 6 to 9 Nb at 2.71–3.75 Å, 2 to 4 Sb at 3.10–3.27 Å

b) Cm, 60.2 Å³ per formula unit, energy above the lowest 11.4 kcal/mol; a = 9.097 Å, b = 3.259 Å, c = 28.436 Å, β = 91.6 °
   Nb: 4 to 8 Nb at 2.75–3.26 Å, 3 to 6 Sb at 2.81–3.08 Å
   Sb: 8 to 9 Nb at 2.81–3.08 Å, 2 Sb at 3.26 Å